Polymorphs of CdSeO4 (computed, ±0.9 kcal/mol)

a) Cmcm, 83.6 Å³ per formula unit, relative energy 0.0 kcal/mol
   Cd: 6 O at 2.23–2.31 Å
   Se: 4 O at 1.62–1.65 Å
   O: 1 Se at 1.65 Å, 2 Cd at 2.31 Å
   O: 1 Se at 1.62 Å, 1 Cd at 2.23 Å
b) Pnma, 85.7 Å³ per formula unit, relative energy 0.4 kcal/mol
   Cd: 6 O at 2.21–2.39 Å
   Se: 4 O at 1.62–1.65 Å
   O: 1 Se at 1.65 Å, 2 Cd at 2.27 Å
   O: 1 Se at 1.62 Å, 1 Cd at 2.21 Å
   O: 1 Se at 1.65 Å, 2 Cd at 2.39 Å
c) P2_1/c, 77.3 Å³ per formula unit, relative energy 1.1 kcal/mol
   Cd: 6 O at 2.23–2.60 Å
   Se: 4 O at 1.61–1.66 Å
   O: 1 Se at 1.65 Å, 2 Cd at 2.23–2.60 Å
   O: 1 Se at 1.66 Å, 2 Cd at 2.24–2.38 Å
   O: 1 Se at 1.64 Å, 1 Cd at 2.28 Å
   O: 1 Se at 1.61 Å, 1 Cd at 2.25 Å


Polymorphs of CdSiO3 (±7 meV/atom)

A) P2_1/c, 62.5 Å³ per formula unit, relative energy 0 meV/atom; a = 6.927 Å, b = 7.239 Å, c = 15.003 Å, β = 94.8 °
   Cd: 6 O at 2.17–2.49 Å
   Si: 4 O at 1.59–1.66 Å
   O: 1 to 2 Si at 1.59–1.66 Å, 0 to 3 Cd at 2.17–2.49 Å

B) Pbcn, 61.8 Å³ per formula unit, relative energy 25 meV/atom; a = 9.619 Å, b = 9.495 Å, c = 5.409 Å
   Cd: 4 to 6 O at 2.15–2.32 Å
   Si: 4 O at 1.60–1.67 Å
   O: 1 to 2 Si at 1.60–1.67 Å, 0 to 3 Cd at 2.15–2.32 Å

C) Pm-3m, 45.0 Å³ per formula unit, relative energy 325 meV/atom; a = 3.556 Å
   Cd: 12 O at 2.51 Å
   Si: 6 O at 1.78 Å
   O: 2 Si at 1.78 Å, 4 Cd at 2.51 Å


Polymorphs of CdSn3 (±3 kJ/mol)

a) P6_3/mmc, 101.1 Å³ per formula unit, relative energy 2.7 kJ/mol
   Cd: 12 Sn at 3.27–3.32 Å
   Sn: 8 Sn at 3.26–3.32 Å, 4 Cd at 3.27–3.32 Å
b) I4/mmm, 101.5 Å³ per formula unit, relative energy 0.0 kJ/mol
   Cd: 12 Sn at 3.21–3.35 Å
   Sn: 8 Sn at 3.21–3.35 Å, 4 Cd at 3.35 Å
   Sn: 4 Cd at 3.21 Å, 8 Sn at 3.35 Å


Polymorphs of CdTi2O6 (±7 meV/atom)

A) P2_1, 111.8 Å³ per formula unit, relative energy 123 meV/atom; a = 5.887 Å, b = 5.975 Å, c = 6.380 Å, β = 94.8 °
   Ti: 4 to 7 O at 1.72–2.11 Å
   Cd: 7 O at 2.21–2.59 Å
   O: 0 to 1 O at 1.45 Å, 1 to 2 Ti at 1.72–2.11 Å, 1 to 2 Cd at 2.21–2.59 Å

B) P1, 116.5 Å³ per formula unit, relative energy 72 meV/atom; a = 5.834 Å, b = 6.139 Å, c = 6.516 Å, α = 91.4 °, β = 92.7 °, γ = 91.0 °
   Ti: 4 to 7 O at 1.76–2.80 Å
   Cd: 5 to 6 O at 2.15–2.48 Å
   O: 1 to 3 Ti at 1.76–2.80 Å, 0 to 2 Cd at 2.15–2.48 Å, 0 to 1 O at 1.48–1.51 Å

C) C2/m, 101.4 Å³ per formula unit, relative energy 0 meV/atom; a = 5.392 Å, b = 9.194 Å, c = 4.099 Å, β = 93.5 °
   Ti: 6 O at 1.83–2.25 Å
   Cd: 6 O at 2.16–2.47 Å
   O: 2 Ti at 1.83–2.25 Å, 1 Cd at 2.16–2.47 Å, 0 to 1 O at 1.51 Å


Polymorphs of CdTl2Te4

1) I-4, 242.5 Å³ per formula unit, relative energy 0 meV/atom
   Tl: 4 Te at 2.86 Å
   Tl: 4 Te at 2.83 Å
   Cd: 4 Te at 2.81 Å
   Te: 1 Cd at 2.81 Å, 2 Tl at 2.83–2.86 Å
2) I-42m, 242.2 Å³ per formula unit, relative energy 2 meV/atom
   Tl: 4 Te at 2.85 Å
   Cd: 4 Te at 2.82 Å
   Te: 1 Cd at 2.82 Å, 2 Tl at 2.85 Å


Polymorphs of CdTl3 (±0.6 kcal/mol)

A) I4/mmm, 103.9 Å³ per formula unit, energy above the lowest 0.1 kcal/mol
   Tl: 8 Tl at 3.30–3.34 Å, 4 Cd at 3.34 Å
   Tl: 4 Cd at 3.30 Å, 8 Tl at 3.34 Å
   Cd: 12 Tl at 3.30–3.34 Å
B) Fm-3m, 105.0 Å³ per formula unit, energy above the lowest 1.6 kcal/mol
   Tl: 4 Tl at 3.24 Å, 4 Cd at 3.24 Å
   Tl: 8 Tl at 3.24 Å
   Cd: 8 Tl at 3.24 Å
C) Pm-3m, 103.9 Å³ per formula unit, energy above the lowest 0.0 kcal/mol
   Tl: 4 Cd at 3.32 Å, 8 Tl at 3.32 Å
   Cd: 12 Tl at 3.32 Å